# Crystal structures (calculated, ±0.03 eV/atom)

### Cu2CrTi3P6O24
Space group P1 (No. 1), 36 atoms in the conventional cell
Cell: a = 8.374 Å, b = 8.441 Å, c = 8.512 Å, α = 91.13 °, β = 118.84 °, γ = 119.43 °
Ti ×1 at 0.7074 0.1427 0.8509; neighbours 6 O at 1.84–2.10 Å
Ti ×1 at 0.2805 0.3646 0.6482; neighbours 6 O at 1.87–1.98 Å
Ti ×1 at 0.7229 0.6403 0.3693; neighbours 6 O at 1.85–2.00 Å
Cr ×1 at 0.2856 0.8611 0.1455; neighbours 6 O at 1.92–2.03 Å
Cu ×1 at 0.0084 0.0080 0.0100; neighbours 6 O at 2.05–2.37 Å
Cu ×1 at 0.9627 0.4501 0.3899; neighbours 3 O at 1.95–2.22 Å
P ×1 at 0.5053 0.2524 0.4638; neighbours 4 O at 1.51–1.54 Å
P ×1 at 0.7899 0.5531 0.0340; neighbours 4 O at 1.51–1.54 Å
P ×1 at 0.2059 0.9657 0.7579; neighbours 4 O at 1.51–1.54 Å
P ×1 at 0.7906 0.0287 0.2447; neighbours 4 O at 1.50–1.56 Å
P ×1 at 0.2146 0.4562 0.9735; neighbours 4 O at 1.50–1.57 Å
P ×1 at 0.4907 0.7516 0.5362; neighbours 4 O at 1.50–1.54 Å
O ×1 at 0.1947 0.1294 0.6971; neighbours 1 P at 1.52 Å, 1 Ti at 1.88 Å
O ×1 at 0.3958 0.3181 0.5201; neighbours 1 P at 1.51 Å, 1 Ti at 1.91 Å
O ×1 at 0.8192 0.0412 0.0768; neighbours 1 P at 1.56 Å, 1 Cu at 2.05 Å, 1 Ti at 2.10 Å
O ×1 at 0.5689 0.5127 0.8813; neighbours 1 P at 1.51 Å, 1 Ti at 1.91 Å
O ×1 at 0.5762 0.9981 0.1908; neighbours 1 P at 1.50 Å, 1 Cr at 1.93 Å
O ×1 at 0.9812 0.2246 0.4080; neighbours 1 P at 1.55 Å, 1 Ti at 1.98 Å, 1 Cu at 1.99 Å
O ×1 at 0.0321 0.2566 0.9576; neighbours 1 P at 1.57 Å, 1 Ti at 2.04 Å, 1 Cu at 2.09 Å
O ×1 at 0.1823 0.4281 0.7795; neighbours 1 P at 1.53 Å, 1 Ti at 1.87 Å
O ×1 at 0.6281 0.1908 0.6237; neighbours 1 P at 1.54 Å, 1 Ti at 1.84 Å
O ×1 at 0.3257 0.5862 0.5640; neighbours 1 P at 1.53 Å, 1 Ti at 1.94 Å, 1 Cu at 2.22 Å
O ×1 at 0.3258 0.0868 0.2754; neighbours 1 P at 1.52 Å, 1 Cr at 1.97 Å, 1 Cu at 2.24 Å
O ×1 at 0.8057 0.3871 0.9863; neighbours 1 P at 1.53 Å, 1 Ti at 1.89 Å
O ×1 at 0.1874 0.6137 0.0067; neighbours 1 P at 1.50 Å, 1 Cr at 1.93 Å
O ×1 at 0.6699 0.9180 0.7276; neighbours 1 P at 1.54 Å, 1 Ti at 1.95 Å, 1 Cu at 2.37 Å
O ×1 at 0.6799 0.4153 0.4443; neighbours 1 P at 1.52 Å, 1 Ti at 1.93 Å
O ×1 at 0.3627 0.8029 0.3777; neighbours 1 P at 1.50 Å, 1 Cr at 1.92 Å
O ×1 at 0.8203 0.5628 0.2279; neighbours 1 P at 1.54 Å, 1 Cu at 1.95 Å, 1 Ti at 2.00 Å
O ×1 at 0.9699 0.7498 0.0525; neighbours 1 P at 1.53 Å, 1 Cr at 2.00 Å, 1 Cu at 2.11 Å
O ×1 at 0.0262 0.7744 0.5962; neighbours 1 P at 1.51 Å, 1 Ti at 1.95 Å
O ×1 at 0.4330 0.0083 0.8191; neighbours 1 P at 1.54 Å, 1 Ti at 1.86 Å
O ×1 at 0.4355 0.4965 0.1331; neighbours 1 P at 1.52 Å, 1 Ti at 1.92 Å
O ×1 at 0.1828 0.9606 0.9272; neighbours 1 P at 1.54 Å, 1 Cr at 2.03 Å, 1 Cu at 2.08 Å
O ×1 at 0.6173 0.6932 0.4952; neighbours 1 P at 1.53 Å, 1 Ti at 1.85 Å
O ×1 at 0.8150 0.8707 0.3079; neighbours 1 P at 1.52 Å, 1 Ti at 1.90 Å
Volume 432.3 Å³ per formula unit, formation energy -2.536 eV/atom

---

### PbWO4
Space group I4_1/a (No. 88), 24 atoms in the conventional cell, origin choice 2
Cell: a = 5.444 Å, c = 11.921 Å
Pb ×4 at 0.5000 0.7500 0.6250; neighbours 8 O at 2.59–2.62 Å
W ×4 at 0.0000 0.2500 0.6250; neighbours 4 O at 1.79 Å
O ×16 at 0.1437 0.4824 0.7080; neighbours 1 W at 1.79 Å, 2 Pb at 2.59–2.62 Å
Volume 88.3 Å³ per formula unit, formation energy -1.951 eV/atom